Relaxed crystal structures (computed, ±0.05 eV per atom)

Li3Nb
Space group Fm-3m (No. 225), 16 atoms in the conventional cell
Cell: a = 6.410 Å
Li ×8 at 0.7500 0.2500 0.2500
Li ×4 at 0.0000 0.0000 0.0000
Nb ×4 at 0.5000 0.0000 0.0000
Volume 65.8 Å³ per formula unit, formation energy 3.03 eV per formula unit
Same arrangement of atoms: Mg3Ce, Mg3Y, Mg3Ac, KCa3

CaMnO2
Space group Pmmn (No. 59), 8 atoms in the conventional cell, origin choice 2
Cell: a = 3.243 Å, b = 4.654 Å, c = 6.460 Å
Ca ×2 at 0.2500 0.2500 0.8659
Mn ×2 at 0.2500 0.2500 0.3788
O ×2 at 0.7500 0.2500 0.6086
O ×2 at 0.2500 0.7500 0.8645
Volume 48.7 Å³ per formula unit, formation energy -10.62 eV per formula unit